Polymorphs of Ca3Eu (computed, ±7 meV/atom)

1) P6_3/mmc, 178.7 Å³ per formula unit, relative energy 5 meV/atom; a = 7.959 Å, c = 6.515 Å
   Ca (0.332, 0.166, 0.750): 8 Ca at 3.96–4.00 Å, 4 Eu at 3.98 Å
   Eu (0.667, 0.333, 0.250): 12 Ca at 3.98 Å

2) Pm-3m, 178.0 Å³ per formula unit, relative energy 0 meV/atom; a = 5.625 Å
   Ca (0.500, 0.000, 0.500): 8 Ca at 3.98 Å, 4 Eu at 3.98 Å
   Eu (0.000, 0.000, 0.000): 12 Ca at 3.98 Å